Relaxed crystal structures (computed, ±0.7 kcal/mol per atom)

LiMnP2O7
Space group C2/c (No. 15), 88 atoms in the conventional cell
Cell: a = 9.320 Å, b = 7.917 Å, c = 13.416 Å, β = 109.37 °
Li ×8; neighbours 5 O at 1.95–2.27 Å
Mn ×8; neighbours 6 O at 1.89–2.23 Å
P ×8; neighbours 4 O at 1.49–1.58 Å
P ×8; neighbours 4 O at 1.51–1.60 Å
O ×8; neighbours 1 P at 1.53 Å, 1 Mn at 1.94 Å, 1 Li at 2.05 Å
O ×8; neighbours 1 P at 1.53 Å, 1 Mn at 1.91 Å, 1 Li at 2.18 Å
O ×8; neighbours 1 P at 1.53 Å, 1 Mn at 1.92 Å, 1 Li at 2.27 Å
O ×8; neighbours 1 P at 1.51 Å, 1 Mn at 1.89 Å
O ×8; neighbours 1 P at 1.49 Å, 1 Li at 1.95 Å, 1 Mn at 2.18 Å
O ×8; neighbours 2 P at 1.58–1.60 Å
O ×8; neighbours 1 P at 1.51 Å, 1 Mn at 2.23 Å, 1 Li at 2.26 Å
Volume 116.7 Å³ per formula unit, formation energy -628 kcal/mol

Li14Mn9P16O56
Space group P-1 (No. 2), 95 atoms in the conventional cell
Cell: a = 9.547 Å, b = 10.751 Å, c = 12.451 Å, α = 112.44 °, β = 95.11 °, γ = 108.03 °
Li ×2; neighbours 4 O at 1.89–2.23 Å
Li ×2; neighbours 4 O at 1.88–2.05 Å
Li ×2; neighbours 4 O at 1.95–2.17 Å
Li ×2; neighbours 4 O at 1.92–2.11 Å
Li ×2; neighbours 4 O at 1.97–2.41 Å
Li ×2; neighbours 4 O at 1.99–2.41 Å
Li ×2; neighbours 4 O at 2.00–2.33 Å
Mn ×2; neighbours 6 O at 2.06–2.49 Å
Mn ×2; neighbours 6 O at 2.09–2.33 Å
Mn ×2; neighbours 6 O at 2.08–2.27 Å
Mn ×2; neighbours 5 O at 2.07–2.17 Å
Mn ×1; neighbours 6 O at 2.14–2.26 Å
P ×2; neighbours 4 O at 1.49–1.60 Å
P ×2; neighbours 4 O at 1.51–1.61 Å
P ×2; neighbours 4 O at 1.50–1.59 Å
P ×2; neighbours 4 O at 1.51–1.62 Å
P ×2; neighbours 4 O at 1.51–1.62 Å
P ×2; neighbours 4 O at 1.50–1.59 Å
P ×2; neighbours 4 O at 1.51–1.59 Å
P ×2; neighbours 4 O at 1.51–1.62 Å
O ×2; neighbours 1 P at 1.52 Å, 1 Li at 2.06 Å, 1 Mn at 2.09 Å
O ×2; neighbours 2 P at 1.59 Å
O ×2; neighbours 2 P at 1.59–1.62 Å
O ×2; neighbours 1 P at 1.51 Å, 1 Li at 1.95 Å, 1 Mn at 2.11 Å
O ×2; neighbours 1 P at 1.51 Å, 1 Li at 1.98 Å, 1 Mn at 2.15 Å
O ×2; neighbours 1 P at 1.51 Å, 1 Li at 2.03 Å, 1 Mn at 2.08 Å
O ×2; neighbours 1 P at 1.51 Å, 2 Mn at 2.26–2.33 Å
O ×2; neighbours 1 P at 1.50 Å, 1 Li at 2.07 Å, 1 Mn at 2.08 Å
O ×2; neighbours 2 P at 1.59–1.62 Å
O ×2; neighbours 1 P at 1.52 Å, 1 Li at 2.05 Å, 1 Mn at 2.08 Å
O ×2; neighbours 2 P at 1.61–1.62 Å, 1 Li at 2.41 Å
O ×2; neighbours 1 P at 1.53 Å, 2 Mn at 2.17 Å
O ×2; neighbours 1 P at 1.51 Å, 1 Li at 1.89 Å, 1 Mn at 2.12 Å
O ×2; neighbours 1 P at 1.49 Å, 1 Mn at 2.09 Å
O ×2; neighbours 1 P at 1.51 Å, 2 Mn at 2.14–2.21 Å
O ×2; neighbours 1 P at 1.52 Å, 1 Li at 1.91 Å, 1 Mn at 2.06 Å
O ×2; neighbours 1 P at 1.51 Å, 1 Li at 2.01 Å, 1 Mn at 2.07 Å
O ×2; neighbours 1 P at 1.54 Å, 2 Li at 2.02–2.33 Å, 1 Mn at 2.27 Å
O ×2; neighbours 1 P at 1.51 Å, 1 Li at 1.92 Å, 1 Mn at 2.17 Å
O ×2; neighbours 1 P at 1.51 Å, 2 Li at 1.88–2.05 Å, 1 Mn at 2.49 Å
O ×2; neighbours 1 P at 1.54 Å, 1 Li at 2.17 Å, 2 Mn at 2.21–2.35 Å
O ×2; neighbours 1 P at 1.52 Å, 3 Li at 1.97–2.14 Å
O ×2; neighbours 1 P at 1.50 Å, 1 Li at 1.99 Å, 1 Mn at 2.14 Å
O ×2; neighbours 1 P at 1.51 Å, 2 Li at 1.92 Å
O ×2; neighbours 1 P at 1.51 Å, 1 Li at 1.99 Å, 1 Mn at 2.19 Å
O ×2; neighbours 1 P at 1.51 Å, 2 Mn at 2.15–2.18 Å
O ×2; neighbours 1 P at 1.53 Å, 3 Li at 1.96–2.41 Å
O ×2; neighbours 1 P at 1.52 Å, 2 Li at 2.00–2.24 Å, 1 Mn at 2.23 Å
Volume 1091.5 Å³ per formula unit, formation energy -5595 kcal/mol

Li3MnP2O8
Space group P2_1/c (No. 14), 112 atoms in the conventional cell
Cell: a = 8.362 Å, b = 9.950 Å, c = 15.878 Å, β = 114.28 °
Li ×4; neighbours 4 O at 1.89–1.99 Å
Li ×4; neighbours 4 O at 1.94–2.39 Å
Li ×4; neighbours 5 O at 1.94–2.39 Å
Li ×4; neighbours 4 O at 1.90–2.12 Å
Li ×4; neighbours 4 O at 1.91–2.05 Å
Li ×4; neighbours 5 O at 1.97–2.31 Å
Mn ×4; neighbours 5 O at 1.89–2.07 Å
Mn ×4; neighbours 6 O at 1.88–2.44 Å
P ×4; neighbours 4 O at 1.50–1.57 Å
P ×4; neighbours 4 O at 1.50–1.56 Å
P ×4; neighbours 4 O at 1.50–1.55 Å
P ×4; neighbours 4 O at 1.51–1.55 Å
O ×4; neighbours 1 P at 1.55 Å, 1 Mn at 1.90 Å, 1 Li at 2.14 Å
O ×4; neighbours 1 P at 1.52 Å, 1 Li at 1.94 Å, 1 Mn at 2.15 Å
O ×4; neighbours 1 P at 1.53 Å, 3 Li at 1.98–2.02 Å
O ×4; neighbours 1 P at 1.51 Å, 3 Li at 1.94–2.12 Å
O ×4; neighbours 1 P at 1.55 Å, 1 Mn at 1.94 Å, 1 Li at 2.02 Å
O ×4; neighbours 1 P at 1.56 Å, 2 Li at 2.05–2.39 Å, 1 Mn at 2.07 Å
O ×4; neighbours 1 P at 1.50 Å, 2 Li at 1.96–2.07 Å
O ×4; neighbours 1 P at 1.56 Å, 1 Mn at 1.90 Å, 1 Li at 1.91 Å
O ×4; neighbours 1 P at 1.55 Å, 2 Li at 2.05–2.37 Å, 1 Mn at 2.44 Å
O ×4; neighbours 1 P at 1.55 Å, 1 Mn at 1.99 Å, 2 Li at 2.02–2.39 Å
O ×4; neighbours 1 P at 1.50 Å, 2 Li at 1.89 Å
O ×4; neighbours 1 P at 1.57 Å, 1 Mn at 1.88 Å
O ×4; neighbours 1 P at 1.50 Å, 3 Li at 1.99–2.33 Å
O ×4; neighbours 1 P at 1.54 Å, 1 Li at 1.97 Å, 1 Mn at 2.03 Å
O ×4; neighbours 1 P at 1.54 Å, 1 Mn at 1.88 Å, 1 Li at 2.31 Å
O ×4; neighbours 1 P at 1.55 Å, 1 Mn at 1.89 Å, 1 Li at 2.03 Å
Volume 150.5 Å³ per formula unit, formation energy -806 kcal/mol

* * *

Relaxed crystal structure (±0.03 eV per atom)

LiMnP2O7
Space group P2_1/c (No. 14), 44 atoms in the conventional cell
Cell: a = 6.511 Å, b = 11.053 Å, c = 8.050 Å, β = 122.42 °
Li ×4 at 0.6535 0.1318 0.2587
Mn ×4 at 0.9347 0.6878 0.3495
P ×4 at 0.5272 0.3626 0.3198
P ×4 at 0.8894 0.4087 0.2223
O ×4 at 0.3943 0.2410 0.2796
O ×4 at 0.7410 0.3659 0.5375
O ×4 at 0.6214 0.9720 0.2427
O ×4 at 0.6520 0.3431 0.1951
O ×4 at 0.9187 0.1515 0.5642
O ×4 at 0.0931 0.3672 0.4234
O ×4 at 0.8366 0.5421 0.1912
Volume 122.3 Å³ per formula unit, formation energy −26.41 eV per formula unit